Polymorphs of WSe2 (calculated, machine-learned potential, ±1.9 kJ/mol)

a) P6_3/mmc, 60.4 Å³ per formula unit, energy above the lowest 0.0 kJ/mol
   W: 6 Se at 2.53 Å
   Se: 3 W at 2.53 Å

b) P-6m2, 88.8 Å³ per formula unit, energy above the lowest 7.7 kJ/mol
   W: 6 Se at 2.52 Å
   W: 6 Se at 2.52 Å
   Se: 3 W at 2.52 Å
   Se: 3 W at 2.53 Å
   Se: 3 W at 2.52 Å

c) P-6m2, 127.2 Å³ per formula unit, energy above the lowest 22.2 kJ/mol
   W: 6 Se at 2.52 Å
   Se: 3 W at 2.52 Å

d) P-3m1, 81.2 Å³ per formula unit, energy above the lowest 5.8 kJ/mol
   W: 6 Se at 2.52 Å
   W: 6 Se at 2.52 Å
   Se: 3 W at 2.52 Å
   Se: 3 W at 2.52 Å
   Se: 3 W at 2.53 Å
   Se: 3 W at 2.52 Å

Polymorphs of WSi2

A) P6_222, 40.0 Å³ per formula unit, relative energy 17.2 kJ/mol; a = 4.598 Å, c = 6.557 Å
   Si (0.837, 0.673, 0.500): 3 Si at 2.54–2.60 Å, 5 W at 2.56–2.68 Å
   W (0.000, 0.500, 0.167): 10 Si at 2.56–2.68 Å, 4 W at 3.17 Å
B) I4/mmm, 40.1 Å³ per formula unit, relative energy 0.0 kJ/mol; a = 3.205 Å, c = 7.814 Å
   Si (0.500, 0.500, 0.835): 5 Si at 2.58–2.62 Å, 5 W at 2.61 Å
   W (0.500, 0.500, 0.500): 10 Si at 2.61 Å, 4 W at 3.20 Å

Polymorphs of Mg6WSi (±5 kJ/mol)

A) Amm2, 149.3 Å³ per formula unit, energy above the lowest 25.0 kJ/mol; a = 5.001 Å, b = 5.613 Å, c = 10.637 Å
   Mg (0.000, 0.251, 0.424): 8 Mg at 2.80–3.07 Å, 2 Si at 2.98–3.03 Å, 2 W at 2.99–3.03 Å
   Mg (0.500, 0.742, 0.081): 8 Mg at 2.71–3.11 Å, 2 W at 3.02 Å, 2 Si at 3.05 Å
   Mg (0.500, 0.000, 0.321): 10 Mg at 2.81–3.08 Å, 2 Si at 2.96 Å
   Mg (0.500, 0.500, 0.322): 10 Mg at 2.81–3.11 Å, 2 W at 2.95 Å
   Si (0.000, 0.000, 0.171): 2 W at 2.81 Å, 10 Mg at 2.96–3.05 Å
   W (0.000, 0.500, 0.176): 2 Si at 2.81 Å, 10 Mg at 2.95–3.03 Å

B) Amm2, 150.6 Å³ per formula unit, energy above the lowest 0.0 kJ/mol; a = 4.797 Å, b = 5.990 Å, c = 10.484 Å
   Mg (0.000, 0.760, 0.416): 1 Si at 2.75 Å, 8 Mg at 2.88–3.11 Å, 2 W at 2.99 Å
   Mg (0.000, 0.500, 0.171): 10 Mg at 2.92–3.03 Å, 2 Si at 3.00 Å
   Mg (0.500, 0.248, 0.078): 2 W at 2.90–3.13 Å, 8 Mg at 2.94–3.05 Å, 2 Si at 3.07 Å
   Mg (0.500, 0.500, 0.331): 10 Mg at 2.92–3.05 Å, 2 W at 3.00 Å
   Si (0.000, 0.000, 0.193): 2 W at 2.72 Å, 8 Mg at 2.75–3.07 Å
   W (0.500, 0.000, 0.316): 2 Si at 2.72 Å, 10 Mg at 2.90–3.13 Å

Polymorphs of Ba2SnWO6 (±7 meV/atom)

A) Pn-3, 155.8 Å³ per formula unit, relative energy 0 meV/atom
   Ba: 12 O at 3.02 Å
   Ba: 12 O at 2.71–3.35 Å
   Sn: 6 O at 2.39 Å
   W: 6 O at 1.92 Å
   O: 1 W at 1.92 Å, 1 Sn at 2.39 Å, 4 Ba at 2.71–3.35 Å

B) Fm-3m, 156.6 Å³ per formula unit, relative energy 15 meV/atom
   Ba: 12 O at 3.03 Å
   Sn: 6 O at 2.36 Å
   W: 6 O at 1.92 Å
   O: 1 W at 1.92 Å, 1 Sn at 2.36 Å, 4 Ba at 3.03 Å

Polymorphs of Zn2SnWO6 (±6 kJ/mol)

A) P2_1, 127.2 Å³ per formula unit, energy above the lowest 0.0 kJ/mol; a = 5.584 Å, b = 5.327 Å, c = 8.607 Å, β = 96.4 °
   Zn: 4 O at 1.95–2.02 Å
   Sn: 5 O at 2.11–2.89 Å
   W: 6 O at 1.80–2.18 Å
   O: 1 W at 1.80–2.18 Å, 1 to 2 Zn at 1.95–2.02 Å, 0 to 1 Sn at 2.11–2.89 Å

B) P1, 148.4 Å³ per formula unit, energy above the lowest 51.9 kJ/mol; a = 5.312 Å, b = 5.404 Å, c = 6.110 Å, α = 96.7 °, β = 102.4 °, γ = 116.7 °
   Zn: 3 to 4 O at 1.84–2.07 Å
   Sn: 3 O at 2.04–2.07 Å
   W: 6 O at 1.77–2.35 Å
   O: 0 to 2 Zn at 1.84–2.07 Å, 1 W at 1.77–2.35 Å, 0 to 1 Sn at 2.04–2.07 Å

Polymorphs of SnW2O8 (±7 kJ/mol)

1) P2/c, 132.8 Å³ per formula unit, relative energy 0.0 kJ/mol; a = 4.909 Å, b = 5.785 Å, c = 10.538 Å, β = 117.5 °
   Sn (0.000, 0.328, 0.750): 6 O at 2.02–2.07 Å
   W (0.222, 0.180, 0.484): 6 O at 1.77–2.23 Å
   O (0.779, 0.345, 0.871): 1 W at 1.81 Å, 1 Sn at 2.02 Å
   O (0.318, 0.896, 0.394): 2 W at 2.05 Å, 1 Sn at 2.06 Å
   O (0.260, 0.599, 0.876): 1 W at 1.78 Å, 1 Sn at 2.07 Å
   O (0.828, 0.892, 0.887): 2 W at 1.77–2.23 Å

2) P-1, 147.8 Å³ per formula unit, relative energy 66.8 kJ/mol; a = 4.907 Å, b = 5.386 Å, c = 6.234 Å, α = 111.2 °, β = 90.2 °, γ = 104.8 °
   Sn (0.500, 0.000, 0.000): 6 O at 2.04–2.07 Å
   W (0.245, 0.531, 0.199): 6 O at 1.69–2.51 Å
   O (0.157, 0.730, 0.452): 1 W at 1.69 Å
   O (0.361, 0.273, 0.268): 1 W at 1.81 Å, 1 Sn at 2.04 Å
   O (0.123, 0.704, 0.969): 2 W at 1.95–2.12 Å, 1 Sn at 2.07 Å
   O (0.409, 0.241, 0.837): 2 W at 1.89–2.51 Å, 1 Sn at 2.04 Å

Polymorphs of Mg6WSn (±7 meV/atom)

1) Amm2, 160.6 Å³ per formula unit, energy above the lowest 0 meV/atom
   Mg: 2 Sn at 2.92–3.18 Å, 8 Mg at 2.92–3.21 Å, 2 W at 3.02 Å
   Mg: 10 Mg at 3.04–3.06 Å, 2 Sn at 3.06 Å
   Mg: 8 Mg at 3.02–3.11 Å, 2 W at 3.02–3.07 Å, 2 Sn at 3.10 Å
   Mg: 10 Mg at 3.03–3.08 Å, 2 W at 3.06 Å
   Sn: 10 Mg at 2.92–3.18 Å, 2 W at 2.98 Å
   W: 2 Sn at 2.98 Å, 10 Mg at 3.02–3.07 Å

2) Amm2, 161.0 Å³ per formula unit, energy above the lowest 20 meV/atom
   Mg: 8 Mg at 2.93–3.12 Å, 2 W at 3.06–3.08 Å, 2 Sn at 3.06 Å
   Mg: 8 Mg at 2.79–3.21 Å, 2 W at 3.05 Å, 2 Sn at 3.12 Å
   Mg: 10 Mg at 2.94–3.09 Å, 2 Sn at 3.08 Å
   Mg: 10 Mg at 2.93–3.21 Å, 2 W at 3.02 Å
   Sn: 2 W at 2.94 Å, 10 Mg at 3.06–3.12 Å
   W: 2 Sn at 2.94 Å, 10 Mg at 3.02–3.08 Å

Polymorphs of Ca2SnWO6 (±1.5 kcal/mol)

1) P1, 147.5 Å³ per formula unit, relative energy 7.0 kcal/mol; a = 5.434 Å, b = 5.523 Å, c = 6.172 Å, α = 63.4 °, β = 65.1 °, γ = 88.0 °
   Ca: 6 O at 2.28–2.50 Å
   Sn: 3 O at 2.06–2.19 Å
   W: 6 O at 1.82–2.10 Å
   O: 1 W at 1.82–2.10 Å, 2 Ca at 2.28–2.50 Å, 0 to 1 Sn at 2.06–2.19 Å

2) P1, 123.1 Å³ per formula unit, relative energy 19.8 kcal/mol; a = 5.557 Å, b = 5.561 Å, c = 5.586 Å, α = 119.7 °, β = 119.6 °, γ = 90.3 °
   Ca: 7 to 8 O at 2.29–3.14 Å
   Sn: 6 O at 2.02–2.08 Å
   W: 6 O at 1.99–2.10 Å
   O: 1 Sn at 2.02–2.08 Å, 1 W at 1.99–2.10 Å, 2 to 3 Ca at 2.29–3.14 Å

3) Pc, 139.5 Å³ per formula unit, relative energy 0.0 kcal/mol; a = 5.538 Å, b = 6.110 Å, c = 9.814 Å, β = 122.8 °
   Ca: 6 O at 2.25–2.61 Å
   Sn: 3 O at 2.06–2.15 Å
   W: 6 O at 1.82–2.15 Å
   O: 1 W at 1.82–2.15 Å, 0 to 1 Sn at 2.06–2.15 Å, 2 Ca at 2.25–2.61 Å